## Crystal structures (calculated, from a machine-learned potential, ±0.05 eV/atom)

GaH11P2O12
Space group P2_1 (No. 4), 52 atoms in the conventional cell
Cell: a = 7.340 Å, b = 7.491 Å, c = 8.423 Å, β = 106.27 °
Ga ×2 at 0.5010 0.0008 0.7458
P ×2 at 0.6870 0.1664 0.1118
P ×2 at 0.3096 0.8421 0.3826
H ×2 at 0.2172 0.1061 0.8630
H ×2 at 0.7829 0.8879 0.6372
H ×2 at 0.3114 0.2738 0.8025
H ×2 at 0.6882 0.7207 0.7008
H ×2 at 0.9481 0.0531 0.9572
H ×2 at 0.0628 0.9454 0.5504
H ×2 at 0.9350 0.3218 0.1428
H ×2 at 0.0665 0.6764 0.3579
H ×2 at 0.8554 0.5028 0.9165
H ×2 at 0.1278 0.4956 0.5792
H ×2 at 0.5237 0.0059 0.2453
O ×2 at 0.6852 0.1019 0.9413
O ×2 at 0.3143 0.8987 0.5581
O ×2 at 0.2914 0.1456 0.7885
O ×2 at 0.7097 0.8504 0.7128
O ×2 at 0.8962 0.2205 0.2017
O ×2 at 0.0995 0.7801 0.2990
O ×2 at 0.6562 0.0087 0.2233
O ×2 at 0.3395 0.9962 0.2749
O ×2 at 0.0755 0.0099 0.9662
O ×2 at 0.9330 0.9852 0.5383
O ×2 at 0.5476 0.3144 0.1085
O ×2 at 0.4477 0.6894 0.3892
Volume 222.3 Å³ per formula unit, formation energy −1.627 eV/atom

GaFe3N
Space group Pm-3m (No. 221), 5 atoms in the conventional cell
Cell: a = 3.799 Å
Ga ×1 at 0.5000 0.5000 0.5000
Fe ×3 at 0.5000 0.0000 0.0000
N ×1 at 0.0000 0.0000 0.0000
Volume 54.8 Å³ per formula unit, formation energy −0.138 eV/atom

Sm2IrCd
Space group Fm-3m (No. 225), 16 atoms in the conventional cell
Cell: a = 7.162 Å
Sm ×8 at 0.2500 0.7500 0.7500
Cd ×4 at 0.5000 0.0000 0.0000
Ir ×4 at 0.0000 0.0000 0.0000
Volume 91.8 Å³ per formula unit, formation energy −0.472 eV/atom

SmAgAs2
Space group Pnma (No. 62), 16 atoms in the conventional cell
Cell: a = 20.719 Å, b = 3.971 Å, c = 4.007 Å
Sm ×4 at 0.6150 0.7500 0.7279
Ag ×4 at 0.7498 0.2500 0.7277
As ×4 at 0.6587 0.2500 0.2280
As ×4 at 0.5015 0.7500 0.2078
Volume 82.4 Å³ per formula unit, formation energy −0.905 eV/atom

TiVMn2As4
Space group P2/m (No. 10), 8 atoms in the conventional cell
Cell: a = 5.893 Å, b = 3.598 Å, c = 6.363 Å, β = 90.09 °
Ti ×1 at 0.0000 0.0000 0.5000
Mn ×1 at 0.0000 0.5000 0.0000
Mn ×1 at 0.5000 0.0000 0.5000
V ×1 at 0.5000 0.5000 0.0000
As ×2 at 0.2555 0.5000 0.6720
As ×2 at 0.2533 0.0000 0.1675
Volume 134.9 Å³ per formula unit, formation energy −0.544 eV/atom

CeMoO4F
Space group P2_1/c (No. 14), 28 atoms in the conventional cell
Cell: a = 6.972 Å, b = 6.560 Å, c = 10.015 Å, β = 115.78 °
Ce ×4 at 0.6970 0.6283 0.4225
Mo ×4 at 0.1668 0.6353 0.8339
O ×4 at 0.9483 0.6561 0.8719
O ×4 at 0.7121 0.9026 0.5915
O ×4 at 0.0612 0.6096 0.6363
O ×4 at 0.3325 0.8560 0.9169
F ×4 at 0.4852 0.8841 0.2618
Volume 103.1 Å³ per formula unit, formation energy −2.984 eV/atom

GdCoSi3
Space group I4mm (No. 107), 10 atoms in the conventional cell
Cell: a = 4.051 Å, c = 9.541 Å
Gd ×2 at 0.0000 0.0000 0.0045
Co ×2 at 0.5000 0.5000 0.1603
Si ×2 at 0.0000 0.0000 0.4283
Si ×4 at 0.5000 0.0000 0.2620
Volume 78.3 Å³ per formula unit, formation energy −0.651 eV/atom

LiMnPO4
Space group P-1 (No. 2), 28 atoms in the conventional cell
Cell: a = 5.611 Å, b = 6.216 Å, c = 9.147 Å, α = 76.40 °, β = 84.77 °, γ = 74.56 °
Li ×2 at 0.3654 0.0130 0.7572
Li ×2 at 0.7550 0.1466 0.6238
Mn ×2 at 0.7358 0.3367 0.9118
Mn ×2 at 0.1485 0.5594 0.6981
P ×2 at 0.2069 0.1897 0.0526
P ×2 at 0.3322 0.3114 0.4257
O ×2 at 0.0493 0.6964 0.8866
O ×2 at 0.8437 0.8124 0.1094
O ×2 at 0.3098 0.9505 0.1498
O ×2 at 0.6024 0.6740 0.9433
O ×2 at 0.8415 0.8346 0.5895
O ×2 at 0.7988 0.4428 0.6595
O ×2 at 0.3642 0.3038 0.5929
O ×2 at 0.5914 0.2326 0.3568
Volume 74.7 Å³ per formula unit, formation energy −2.546 eV/atom

* * *

## Crystal structure (±0.03 eV per atom)

RbSmC2O6
Space group C2/c (No. 15), 40 atoms in the conventional cell
Cell: a = 8.741 Å, b = 9.584 Å, c = 7.072 Å, β = 111.08 °
Rb ×4 at 0.5000 0.3812 0.7500
Sm ×4 at 0.5000 0.8996 0.7500
C ×8 at 0.7293 0.8805 0.2562
O ×8 at 0.3277 0.7199 0.7762
O ×8 at 0.7613 0.0175 0.8814
O ×8 at 0.5870 0.1165 0.6090
Volume 138.2 Å³ per formula unit, formation energy -23.73 eV per formula unit